Relaxed crystal structures (calculated, machine-learned potential, ±0.05 eV/atom)

### Rb3In
Space group Pm-3m (No. 221), 4 atoms in the conventional cell
Cell: a = 6.018 Å
Rb ×3 at 0.5000 0.0000 0.0000; neighbours 4 In at 4.26 Å, 8 Rb at 4.26 Å
In ×1 at 0.5000 0.5000 0.5000; neighbours 12 Rb at 4.26 Å
Volume 217.9 Å³ per formula unit, formation energy 0.121 eV/atom

---

### RbIn3S5
Space group P2/m (No. 10), 27 atoms in the conventional cell
Cell: a = 12.275 Å, b = 3.762 Å, c = 15.271 Å, β = 112.59 °
Rb ×1 at 0.0000 0.0000 0.0000; neighbours 10 S at 3.56–3.70 Å
Rb ×2 at 0.6369 0.5000 0.4251; neighbours 9 S at 3.39–3.66 Å
In ×2 at 0.6762 0.5000 0.1655; neighbours 6 S at 2.56–2.62 Å
In ×1 at 0.0000 0.5000 0.5000; neighbours 6 S at 2.61 Å
In ×2 at 0.9839 0.0000 0.2873; neighbours 6 S at 2.52–3.03 Å
In ×2 at 0.2794 0.5000 0.2732; neighbours 4 S at 2.44–2.49 Å
In ×2 at 0.3829 0.0000 0.0703; neighbours 6 S at 2.52–2.82 Å
S ×2 at 0.7707 0.0000 0.1017; neighbours 4 In at 2.58–3.03 Å, 1 Rb at 3.70 Å
S ×2 at 0.0600 0.5000 0.2111; neighbours 3 In at 2.49–2.57 Å, 2 Rb at 3.56 Å
S ×2 at 0.5680 0.0000 0.2186; neighbours 3 In at 2.52–2.60 Å, 2 Rb at 3.49 Å
S ×2 at 0.1202 0.0000 0.4598; neighbours 3 In at 2.52–2.61 Å, 2 Rb at 3.39 Å
S ×2 at 0.2677 0.5000 0.1073; neighbours 3 In at 2.48–2.54 Å, 2 Rb at 3.59 Å
S ×2 at 0.3778 0.0000 0.3741; neighbours 2 In at 2.44 Å, 4 Rb at 3.52–3.66 Å
S ×2 at 0.8587 0.5000 0.3209; neighbours 4 In at 2.56–2.62 Å, 1 Rb at 3.64 Å
S ×1 at 0.5000 0.5000 0.0000; neighbours 6 In at 2.62–2.82 Å
Volume 217.0 Å³ per formula unit, formation energy -0.941 eV/atom

---

### Rb3InS3
Space group C2/m (No. 12), 28 atoms in the conventional cell
Cell: a = 8.886 Å, b = 13.506 Å, c = 7.811 Å, β = 101.30 °
Rb ×4 at 0.5000 0.2455 0.5000; neighbours 6 S at 3.36–3.77 Å
Rb ×4 at 0.5000 0.1775 0.0000; neighbours 6 S at 3.24–3.50 Å
Rb ×4 at 0.1117 0.0000 0.8547; neighbours 5 S at 3.13–3.47 Å
In ×4 at 0.6768 0.0000 0.6478; neighbours 4 S at 2.41–2.52 Å
S ×8 at 0.1979 0.1481 0.2236; neighbours 1 In at 2.41 Å, 6 Rb at 3.24–3.50 Å
S ×4 at 0.6005 0.0000 0.3205; neighbours 2 In at 2.51 Å, 5 Rb at 3.13–3.77 Å
Volume 229.8 Å³ per formula unit, formation energy -1.264 eV/atom

---

### RbIn5S8
Space group C2/m (No. 12), 28 atoms in the conventional cell
Cell: a = 18.880 Å, b = 3.846 Å, c = 9.203 Å, β = 102.23 °
Rb ×2 at 0.0000 0.5000 0.0000; neighbours 10 S at 3.32–4.07 Å
In ×4 at 0.2128 0.5000 0.8387; neighbours 6 S at 2.56–2.76 Å
In ×4 at 0.1457 0.5000 0.4124; neighbours 6 S at 2.42–3.15 Å
In ×2 at 0.0000 0.0000 0.5000; neighbours 6 S at 2.60 Å
S ×4 at 0.3355 0.5000 0.0216; neighbours 3 In at 2.56–2.59 Å, 2 Rb at 3.69 Å
S ×4 at 0.4285 0.5000 0.7123; neighbours 3 In at 2.51–2.60 Å, 2 Rb at 3.32 Å
S ×4 at 0.0844 0.5000 0.6282; neighbours 4 In at 2.50–2.76 Å, 1 Rb at 4.07 Å
S ×4 at 0.2634 0.5000 0.3466; neighbours 5 In at 2.42–3.15 Å
Volume 326.6 Å³ per formula unit, formation energy -0.872 eV/atom

---

### Rb2In2Sb3
Space group P2_1/c (No. 14), 56 atoms in the conventional cell
Cell: a = 15.471 Å, b = 7.540 Å, c = 17.191 Å, β = 90.64 °
Rb ×4 at 0.8584 0.9705 0.5078; neighbours 6 Sb at 3.59–3.79 Å, 2 In at 3.79–4.45 Å, 7 Rb at 4.25–5.15 Å
Rb ×4 at 0.3466 0.5454 0.4784; neighbours 6 Sb at 3.56–3.97 Å, 2 In at 3.87–4.44 Å, 7 Rb at 4.21–5.03 Å
Rb ×4 at 0.0767 0.5336 0.3900; neighbours 3 In at 3.58–4.30 Å, 7 Sb at 3.71–4.23 Å, 5 Rb at 4.25–5.15 Å
Rb ×4 at 0.5573 0.9440 0.6004; neighbours 7 Sb at 3.50–4.24 Å, 2 In at 3.64–3.67 Å, 5 Rb at 3.95–4.94 Å
In ×4 at 0.3160 0.2793 0.6685; neighbours 4 Sb at 2.80–2.95 Å, 2 Rb at 3.87–4.45 Å
In ×4 at 0.9072 0.7876 0.7704; neighbours 4 Sb at 2.84–2.86 Å, 2 Rb at 3.58–3.68 Å
In ×4 at 0.1810 0.7651 0.6769; neighbours 4 Sb at 2.81–2.89 Å, 2 Rb at 3.79–4.30 Å
In ×4 at 0.4066 0.7626 0.7408; neighbours 4 Sb at 2.86–2.91 Å, 3 Rb at 3.64–4.44 Å
Sb ×4 at 0.9751 0.4637 0.8288; neighbours 3 In at 2.84 Å, 5 Rb at 3.62–4.23 Å
Sb ×4 at 0.1634 0.4459 0.5944; neighbours 3 In at 2.81–2.95 Å, 4 Rb at 3.56–3.80 Å
Sb ×4 at 0.3294 0.9349 0.6090; neighbours 3 In at 2.80–2.89 Å, 4 Rb at 3.53–4.12 Å
Sb ×4 at 0.2514 0.8346 0.3252; neighbours 2 In at 2.86–2.91 Å, 1 Sb at 2.87 Å, 4 Rb at 3.62–3.71 Å
Sb ×4 at 0.4771 0.4628 0.6621; neighbours 3 In at 2.85–2.87 Å, 5 Rb at 3.66–4.24 Å
Sb ×4 at 0.2482 0.2147 0.3209; neighbours 2 In at 2.83–2.86 Å, 1 Sb at 2.87 Å, 4 Rb at 3.50–3.97 Å
Volume 250.6 Å³ per formula unit, formation energy -0.442 eV/atom

---

### RbInSe2
Space group C2/c (No. 15), 64 atoms in the conventional cell
Cell: a = 11.446 Å, b = 11.444 Å, c = 16.143 Å, β = 100.21 °
Rb ×8 at 0.5348 0.3127 0.3899; neighbours 8 Se at 3.38–4.13 Å
Rb ×8 at 0.2837 0.9375 0.8851; neighbours 8 Se at 3.44–4.14 Å
In ×8 at 0.3981 0.3119 0.8399; neighbours 4 Se at 2.57 Å
In ×8 at 0.3531 0.0630 0.6605; neighbours 4 Se at 2.57 Å
Se ×4 at 0.5000 0.0765 0.2500; neighbours 2 In at 2.57 Å, 4 Rb at 3.50–3.58 Å
Se ×4 at 0.5000 0.5490 0.2500; neighbours 2 In at 2.57 Å, 4 Rb at 3.50–3.58 Å
Se ×8 at 0.2363 0.8124 0.2501; neighbours 2 In at 2.57 Å, 4 Rb at 3.50–3.58 Å
Se ×8 at 0.7973 0.0621 0.4393; neighbours 2 In at 2.57 Å, 4 Rb at 3.39–4.13 Å
Se ×8 at 0.4524 0.1871 0.5603; neighbours 2 In at 2.57 Å, 4 Rb at 3.38–4.14 Å
Volume 130.1 Å³ per formula unit, formation energy -1.101 eV/atom

---

### RbInTe2
Space group I4/mcm (No. 140), 16 atoms in the conventional cell
Cell: a = 8.721 Å, c = 7.351 Å
Rb ×4 at 0.5000 0.5000 0.7500; neighbours 2 Rb at 3.68 Å, 8 Te at 3.72 Å, 4 In at 4.36 Å
In ×4 at 0.0000 0.5000 0.2500; neighbours 4 Te at 2.81 Å, 4 Rb at 4.36 Å
Te ×8 at 0.3279 0.1721 0.0000; neighbours 2 In at 2.81 Å, 4 Rb at 3.72 Å
Volume 139.8 Å³ per formula unit, formation energy -0.867 eV/atom

---

### RhIn
Space group Pm-3m (No. 221), 2 atoms in the conventional cell
Cell: a = 3.171 Å
In ×1 at 0.0000 0.0000 0.0000; neighbours 8 Rh at 2.75 Å, 6 In at 3.17 Å
Rh ×1 at 0.5000 0.5000 0.5000; neighbours 8 In at 2.75 Å, 6 Rh at 3.17 Å
Volume 31.9 Å³ per formula unit, formation energy -0.552 eV/atom

---

A2XIn, space group Fm-3m: formation energy in kcal/mol (±1.2 kcal/mol per atom)

| A \ X | Zn | Cd | Hg |
| --- | --- | --- | --- |
| Ce | -41 | -43 |  |
| Pm | -45 | -47 | -57 |
| Eu | -36 |  | -54 |
| Dy | -45 |  | -57 |
| Ho | -46 | -47 |  |
| Er | -44 | -45 | -56 |
| Tm | -43 | -44 |  |
| Yb | -36 | -42 |  |

---

Relaxed crystal structures (±5 kJ/mol per atom)

### Sc2In
Space group P6_3/mmc (No. 194), 6 atoms in the conventional cell
Cell: a = 5.005 Å, c = 6.250 Å
Sc ×2 at 0.0000 0.0000 0.0000; neighbours 8 Sc at 3.12–3.29 Å, 6 In at 3.29 Å
Sc ×2 at 0.3333 0.6667 0.7500; neighbours 5 In at 2.89–3.12 Å, 6 Sc at 3.29 Å
In ×2 at 0.3333 0.6667 0.2500; neighbours 11 Sc at 2.89–3.29 Å
Volume 67.8 Å³ per formula unit, formation energy -126 kJ/mol

### Sc2TlIn
Space group I4/mmm (No. 139), 8 atoms in the conventional cell
Cell: a = 4.554 Å, c = 8.475 Å
Sc ×4 at 0.0000 0.5000 0.7500; neighbours 4 In at 3.11 Å, 4 Tl at 3.11 Å, 6 Sc at 3.22–4.24 Å
Tl ×2 at 0.0000 0.0000 0.5000; neighbours 8 Sc at 3.11 Å, 4 In at 3.22 Å
In ×2 at 0.5000 0.5000 0.5000; neighbours 8 Sc at 3.11 Å, 4 Tl at 3.22 Å
Volume 87.9 Å³ per formula unit, formation energy -174 kJ/mol

### Sc2ZnIn
Space group Fm-3m (No. 225), 16 atoms in the conventional cell
Cell: a = 6.868 Å
Sc ×8 at 0.7500 0.7500 0.2500; neighbours 4 In at 2.97 Å, 4 Zn at 2.97 Å, 6 Sc at 3.43 Å
Zn ×4 at 0.5000 0.0000 0.5000; neighbours 8 Sc at 2.97 Å
In ×4 at 0.0000 0.0000 0.5000; neighbours 8 Sc at 2.97 Å
Volume 81.0 Å³ per formula unit, formation energy -167 kJ/mol

### In2Se3
Space group C2/m (No. 12), 10 atoms in the conventional cell
Cell: a = 10.424 Å, b = 4.218 Å, c = 6.414 Å, β = 102.31 °
In ×4 at 0.8804 0.0000 0.8520; neighbours 4 Se at 2.62–3.00 Å, 1 In at 2.79 Å
Se ×4 at 0.7697 0.0000 0.2472; neighbours 1 Se at 2.60 Å, 3 In at 2.62–3.00 Å
Se ×2 at 0.0000 0.0000 0.5000; neighbours 2 Se at 2.60 Å, 2 In at 2.80 Å
Volume 137.8 Å³ per formula unit, formation energy -165 kJ/mol

---

Q2In in P6_3/mmc (No. 194): Q = La, Ce, Pr, Nd, Sm, Gd, Tb, Dy, Ho, Er, Tm and Lu

| compound | a (Å) | c (Å) | formation energy from the elements (kJ/mol) |
| --- | --- | --- | --- |
| La2In | 5.606 | 7.054 | -126 |
| Ce2In | 5.533 | 6.881 | -124 |
| Pr2In | 5.493 | 6.857 | -135 |
| Nd2In | 5.463 | 6.822 | -138 |
| Sm2In | 5.412 | 6.767 | -143 |
| Gd2In | 5.383 | 6.715 | -139 |
| Tb2In | 5.343 | 6.684 | -140 |
| Dy2In | 5.310 | 6.650 | -141 |
| Ho2In | 5.289 | 6.623 | -140 |
| Er2In | 5.268 | 6.609 | -137 |
| Tm2In | 5.252 | 6.597 | -136 |
| Lu2In | 5.216 | 6.550 | -123 |

---

Crystal structures of Mg16Al12In (±19 kJ/mol)

a) I-43m, 580.5 Å³ per formula unit, energy above the lowest 38.5 kJ/mol; a = 10.510 Å
   Mg: 5 to 6 Al at 2.88–3.15 Å, 3 to 7 Mg at 3.04–3.16 Å, 0 to 1 In at 3.11 Å
   Al: 3 Al at 2.72–2.77 Å, 7 Mg at 2.88–3.15 Å, 1 In at 3.23 Å
   In: 4 Mg at 3.11 Å, 12 Al at 3.23 Å

b) Cm, 577.7 Å³ per formula unit, energy above the lowest 0.0 kJ/mol; a = 10.492 Å, b = 14.742 Å, c = 9.051 Å, β = 124.4 °
   Mg: 4 to 7 Mg at 3.03–3.52 Å, 5 to 12 Al at 2.86–3.25 Å, 0 to 1 In at 3.06–3.44 Å
   Al: 3 Al at 2.67–2.78 Å, 7 to 8 Mg at 2.86–3.25 Å, 0 to 1 In at 2.88–2.97 Å
   In: 3 Al at 2.88–2.97 Å, 8 Mg at 3.06–3.44 Å

---

Crystal structures of AlInN2 (±0.6 kcal/mol)

A) I-42d, 50.3 Å³ per formula unit, energy above the lowest 2.1 kcal/mol
   Al: 4 N at 1.89 Å
   In: 4 N at 2.15 Å
   N: 2 Al at 1.89 Å, 2 In at 2.15 Å
B) Pbca, 51.0 Å³ per formula unit, energy above the lowest 14.5 kcal/mol
   Al: 4 N at 1.87–1.91 Å
   Al: 4 N at 1.87–1.92 Å
   In: 4 N at 2.10–2.24 Å, 1 In at 2.87 Å
   In: 4 N at 2.12–2.36 Å, 1 In at 2.87 Å
   N: 2 Al at 1.87–1.88 Å, 2 In at 2.11–2.36 Å
   N: 2 Al at 1.87–1.89 Å, 2 In at 2.14–2.23 Å
   N: 2 Al at 1.88 Å, 2 In at 2.10–2.24 Å
   N: 2 Al at 1.91 Å, 2 In at 2.12–2.17 Å
C) Pna2_1, 50.3 Å³ per formula unit, energy above the lowest 0.0 kcal/mol
   Al: 4 N at 1.88–1.90 Å
   In: 4 N at 2.14–2.17 Å
   N: 2 Al at 1.88 Å, 2 In at 2.14 Å
   N: 2 Al at 1.90 Å, 2 In at 2.16 Å

---

Relaxed crystal structure (±3 kJ/mol per atom)

### NaAlInPS2O12
Space group P1 (No. 1), 108 atoms in the conventional cell
Cell: a = 8.307 Å, b = 8.315 Å, c = 22.340 Å, α = 89.47 °, β = 89.70 °, γ = 60.07 °
Na: neighbours 6 to 7 O at 2.32–2.89 Å
Al: neighbours 6 O at 1.77–1.99 Å
In: neighbours 6 O at 2.01–2.21 Å
P: neighbours 4 O at 1.50–1.54 Å
S: neighbours 4 O at 1.45–1.48 Å
O: neighbours 0 to 1 P at 1.50–1.54 Å, 0 to 1 Al at 1.77–1.99 Å, 0 to 1 S at 1.45–1.48 Å, 0 to 1 In at 2.01–2.21 Å, 0 to 1 Na at 2.32–2.89 Å
Volume 222.9 Å³ per formula unit, formation energy −3817 kJ/mol